Relaxed crystal structures (calculated, machine-learned potential, ±0.05 eV/atom)

### Gd2W2O9
Space group Cmc2_1 (No. 36), 104 atoms in the conventional cell
Cell: a = 15.314 Å, b = 11.691 Å, c = 7.165 Å
Gd ×8 at 0.3593 0.7305 0.4907; neighbours 9 O at 2.08–2.92 Å
Gd ×8 at 0.7724 0.4994 0.7484; neighbours 10 O at 2.21–3.15 Å
W ×4 at 0.5000 0.0465 0.0272; neighbours 5 O at 1.78–1.96 Å
W ×8 at 0.3765 0.7293 0.9964; neighbours 6 O at 1.81–2.06 Å
W ×4 at 0.5000 0.5032 0.7312; neighbours 6 O at 1.82–2.05 Å
O ×8 at 0.6489 0.8170 0.7956; neighbours 1 W at 1.81 Å, 2 Gd at 2.41–2.47 Å
O ×8 at 0.3523 0.8197 0.1963; neighbours 1 W at 1.82 Å, 2 Gd at 2.36–2.47 Å
O ×4 at 0.5000 0.8008 0.5294; neighbours 1 W at 1.79 Å, 2 Gd at 2.32 Å
O ×4 at 0.5000 0.7695 0.9973; neighbours 2 W at 1.95 Å
O ×8 at 0.2668 0.6557 0.9986; neighbours 1 W at 1.89 Å, 3 Gd at 2.35–2.63 Å
O ×8 at 0.4135 0.6067 0.8132; neighbours 2 W at 1.89–2.02 Å, 2 Gd at 2.85–3.15 Å
O ×8 at 0.5873 0.6095 0.1928; neighbours 2 W at 1.90–2.06 Å, 2 Gd at 2.69–3.13 Å
O ×8 at 0.7117 0.5786 0.4996; neighbours 3 Gd at 2.08–2.22 Å
O ×4 at 0.5000 0.5625 0.4966; neighbours 2 W at 1.82–2.05 Å, 2 Gd at 2.92 Å
O ×8 at 0.1191 0.5309 0.9949; neighbours 1 W at 1.85 Å, 3 Gd at 2.45–2.81 Å
O ×4 at 0.5000 0.0007 0.2647; neighbours 2 W at 1.78–1.96 Å
Volume 160.4 Å³ per formula unit, formation energy −2.896 eV/atom

---

### Li2CoV3O8
Space group P2_13 (No. 198), 56 atoms in the conventional cell
Cell: a = 8.242 Å
Li ×4 at 0.1320 0.8680 0.3680; neighbours 6 O at 2.04–2.16 Å
Li ×4 at 0.2474 0.7474 0.7526; neighbours 4 O at 1.92–1.96 Å
V ×12 at 0.1264 0.6119 0.1261; neighbours 6 O at 1.79–1.99 Å, 2 V at 2.86 Å
Co ×4 at 0.9956 0.5044 0.4956; neighbours 4 O at 1.95–1.98 Å
O ×12 at 0.1099 0.1276 0.3953; neighbours 2 V at 1.79–1.96 Å, 2 Li at 1.96–2.16 Å
O ×4 at 0.1131 0.6131 0.8869; neighbours 1 Li at 1.92 Å, 3 V at 1.97 Å
O ×12 at 0.1211 0.1423 0.8524; neighbours 2 V at 1.92–1.99 Å, 1 Co at 1.95 Å, 1 Li at 2.04 Å
O ×4 at 0.1342 0.3658 0.6342; neighbours 1 Co at 1.98 Å, 3 V at 1.98 Å
Volume 140.0 Å³ per formula unit, formation energy −2.323 eV/atom
Same arrangement of atoms: Li2MnV3O8, Li2CoGe3O8, Li2NiMn3O8

---

### NaMg6TiO8
Space group P4/mmm (No. 123), 16 atoms in the conventional cell
Cell: a = 4.257 Å, c = 8.456 Å
Na ×1 at 0.0000 0.0000 0.5000; neighbours 6 O at 2.13–2.29 Å
Mg ×1 at 0.5000 0.5000 0.0000; neighbours 6 O at 2.09–2.13 Å
Mg ×1 at 0.5000 0.5000 0.5000; neighbours 6 O at 2.13 Å
Mg ×4 at 0.0000 0.5000 0.2625; neighbours 6 O at 2.01–2.22 Å
Ti ×1 at 0.0000 0.0000 0.0000; neighbours 6 O at 1.94–2.13 Å
O ×2 at 0.0000 0.0000 0.2290; neighbours 1 Ti at 1.94 Å, 4 Mg at 2.15 Å, 1 Na at 2.29 Å
O ×2 at 0.5000 0.5000 0.2470; neighbours 6 Mg at 2.09–2.14 Å
O ×2 at 0.0000 0.5000 0.0000; neighbours 4 Mg at 2.13–2.22 Å, 2 Ti at 2.13 Å
O ×2 at 0.0000 0.5000 0.5000; neighbours 4 Mg at 2.01–2.13 Å, 2 Na at 2.13 Å
Volume 153.2 Å³ per formula unit, formation energy −2.939 eV/atom
Same arrangement of atoms: Mg6CuVO8, Mg6TiNbO8, Mg6CrVO8, CaMg6BiO8

---

### K2Zn6O7
Space group P4_2/mnm (No. 136), 30 atoms in the conventional cell
Cell: a = 10.799 Å, c = 3.321 Å
K ×4 at 0.3586 0.3586 0.5000; neighbours 8 O at 2.72–3.02 Å
Zn ×8 at 0.5878 0.1522 0.5000; neighbours 4 O at 1.94–2.02 Å
Zn ×4 at 0.8781 0.8781 0.5000; neighbours 3 O at 1.86–1.98 Å
O ×8 at 0.9966 0.3118 0.5000; neighbours 3 Zn at 1.94–1.97 Å, 2 K at 2.89 Å
O ×4 at 0.6932 0.3068 0.5000; neighbours 4 Zn at 1.98–2.02 Å, 2 K at 3.02 Å
O ×2 at 0.5000 0.5000 0.0000; neighbours 2 Zn at 1.86 Å, 4 K at 2.72 Å
Volume 193.6 Å³ per formula unit, formation energy −1.753 eV/atom

---

### KMg14V
Space group P-6m2 (No. 187), 16 atoms in the conventional cell
Cell: a = 6.488 Å, c = 10.383 Å
K ×1 at 0.6667 0.3333 0.5000; neighbours 12 Mg at 3.24–3.36 Å
Mg ×3 at 0.6609 0.8304 0.0000; neighbours 10 Mg at 3.05–3.30 Å, 2 V at 3.24 Å
Mg ×3 at 0.6771 0.8385 0.5000; neighbours 10 Mg at 3.14–3.35 Å, 2 K at 3.24 Å
Mg ×6 at 0.8329 0.1671 0.2309; neighbours 1 V at 3.04 Å, 10 Mg at 3.05–3.35 Å, 1 K at 3.36 Å
Mg ×2 at 0.3333 0.6667 0.2586; neighbours 12 Mg at 3.16–3.26 Å
V ×1 at 0.6667 0.3333 0.0000; neighbours 12 Mg at 3.04–3.24 Å
Volume 378.5 Å³ per formula unit, formation energy 0.182 eV/atom
Same arrangement of atoms: Mg14SiSb, SrMg14Ni, SrMg14Fe, SrMg14Cr

---

### LiAgF6
Space group Ia-3 (No. 206), 64 atoms in the conventional cell
Cell: a = 9.099 Å
Li ×8 at 0.2500 0.2500 0.7500; neighbours 6 F at 2.23 Å
Ag ×8 at 0.0000 0.0000 0.5000; neighbours 6 F at 1.88 Å
F ×48 at 0.1543 0.5655 0.6209; neighbours 1 Ag at 1.88 Å, 1 Li at 2.23 Å
Volume 94.2 Å³ per formula unit, formation energy −1.119 eV/atom
Same arrangement of atoms: KBiF6